Crystal structure (computed, from a machine-learned potential, ±0.03 eV per atom)

RbBiF3
Space group C2/m (No. 12), 20 atoms in the conventional cell
Cell: a = 6.819 Å, b = 7.697 Å, c = 7.185 Å, β = 97.70 °
Rb ×4 at 0.5000 0.7409 0.0000; neighbours 8 F at 2.68–2.97 Å
Bi ×4 at 0.7330 0.0000 0.5625; neighbours 5 F at 2.26–2.42 Å
F ×4 at 0.2907 0.0000 0.1262; neighbours 1 Bi at 2.26 Å, 4 Rb at 2.68–2.78 Å
F ×8 at 0.2216 0.7962 0.6728; neighbours 2 Bi at 2.36–2.42 Å, 2 Rb at 2.85–2.97 Å
Volume 93.4 Å³ per formula unit, formation energy -11.98 eV per formula unit